Polymorphs of LuTa3O9 (computed, ±7 meV/atom)

1) Pnma, 147.2 Å³ per formula unit, energy above the lowest 9 meV/atom; a = 6.341 Å, b = 7.510 Å, c = 12.367 Å
   Lu: 9 O at 2.30–2.52 Å
   Ta: 6 to 7 O at 1.92–2.21 Å
   O: 2 to 3 Ta at 1.92–2.21 Å, 0 to 2 Lu at 2.30–2.52 Å

2) P2_1/m, 156.0 Å³ per formula unit, energy above the lowest 0 meV/atom; a = 5.174 Å, b = 7.378 Å, c = 8.183 Å, β = 92.5 °
   Lu: 8 O at 2.26–2.48 Å
   Ta: 6 O at 1.83–2.18 Å
   O: 2 Ta at 1.83–2.18 Å, 0 to 2 Lu at 2.26–2.48 Å


Polymorphs of LuTaO4

1) P2/c, 70.5 Å³ per formula unit, energy above the lowest 0 meV/atom; a = 5.046 Å, b = 5.381 Å, c = 5.222 Å, β = 96.3 °
   Lu (0.500, 0.234, 0.250): 8 O at 2.24–2.50 Å
   Ta (0.000, 0.302, 0.750): 6 O at 1.86–2.19 Å
   O (0.234, 0.435, 0.504): 2 Ta at 1.98–2.19 Å, 2 Lu at 2.26–2.50 Å
   O (0.748, 0.920, 0.095): 1 Ta at 1.86 Å, 2 Lu at 2.24–2.30 Å
2) C2/c, 70.2 Å³ per formula unit, energy above the lowest 4 meV/atom; a = 6.879 Å, b = 10.767 Å, c = 5.010 Å, β = 130.8 °
   Lu (0.500, 0.869, 0.250): 8 O at 2.25–2.41 Å
   Ta (0.000, 0.898, 0.250): 6 O at 1.86–2.29 Å
   O (0.755, 0.969, 0.780): 2 Ta at 1.95–2.29 Å, 2 Lu at 2.28–2.41 Å
   O (0.160, 0.788, 0.160): 1 Ta at 1.86 Å, 2 Lu at 2.25–2.31 Å


Polymorphs of Lu2Te3

A) P-4m2, 146.2 Å³ per formula unit, energy above the lowest 66 meV/atom; a = 4.133 Å, c = 8.557 Å
   Lu (0.000, 0.500, 0.261): 7 Te at 3.04–3.16 Å, 4 Lu at 4.13 Å
   Te (0.000, 0.500, 0.630): 5 Lu at 3.07–3.16 Å
   Te (0.000, 0.000, 0.000): 4 Lu at 3.04 Å

B) Fddd, 160.6 Å³ per formula unit, energy above the lowest 0 meV/atom; a = 8.465 Å, b = 11.971 Å, c = 25.361 Å; origin choice 2
   Lu (0.625, 0.625, 0.707): 6 Te at 3.00 Å, 8 Lu at 4.18–4.25 Å
   Lu (0.125, 0.125, 0.375): 6 Te at 2.99 Å, 7 Lu at 4.22–4.25 Å
   Te (0.380, 0.125, 0.625): 4 Lu at 2.99 Å
   Te (0.375, 0.124, 0.292): 4 Lu at 2.99–3.01 Å


Reaction energies between solids at 0 K

2 Lu2Te3 + 3 ZrI4 → 4 LuI3 + 3 ZrTe2   −1.09 ± 0.8 eV
3 AgCl + LaI3 → 3 AgI + LaCl3   −2.14 ± 0.07 eV
BaI2 + ZnBr2 → BaBr2 + ZnI2   −0.35 ± 0.04 eV
LiBr + KF → LiF + KBr   −0.97 ± 0.03 eV
Sc2Te3 + Gd2Se3 → Sc2Se3 + Gd2Te3   −0.06 ± 0.3 eV
2 BeSe + HfTe2 → 2 BeTe + HfSe2   0.34 ± 0.2 eV
4 NaF + ZrO2 → 2 Na2O + ZrF4   6.82 ± 0.18 eV
3 BaS + 2 LuCl3 → 3 BaCl2 + Lu2S3   −4.11 ± 0.3 eV


Lowest-energy products of mixtures of solids, 0 K

Lu2Te3 + Sc2Te3: no products of lower energy found
NbBr5 + 5 K ⟶ Nb + 5 KBr   -14.50 ± 0.2 eV


Lu2Te3 + Gd2Te3: no products of lower energy found

BaTe + PuTe2: no products of lower energy found

5 Ce2Te3 + 10 Y = 10 CeTe + Y8Te3 + 2 YTe
Formation energies (kJ/mol): Ce2Te3 -851.8; Y 0.0; CeTe -330.3; Y8Te3 -935.5; YTe -296.4.
ΔE = 10×(-330.3) + 1×(-935.5) + 2×(-296.4) − 5×(-851.8) − 10×(0.0) ≈ -572 ± 130 kJ/mol

Fe2O3 + BeO: no products of lower energy found

MgTe + Sm = Mg + SmTe
Formation energies (kJ/mol): MgTe -207.5; Sm 0.0; Mg 0.0; SmTe -365.2.
ΔE = 1×(0.0) + 1×(-365.2) − 1×(-207.5) − 1×(0.0) ≈ -158 ± 11 kJ/mol

3 ReS2 + 4 In = 3 Re + 2 In2S3
Formation energies (kJ/mol): ReS2 -177.5; In 0.0; Re 0.0; In2S3 -357.7.
ΔE = 3×(0.0) + 2×(-357.7) − 3×(-177.5) − 4×(0.0) ≈ -183 ± 40 kJ/mol

2 PaCl5 + Ni = NiCl2 + 2 PaCl4
Formation energies (kJ/mol): PaCl5 -1188; Ni 0; NiCl2 -312; PaCl4 -1071.
ΔE = 1×(-312) + 2×(-1071) − 2×(-1188) − 1×(0) = -78 ± 20 kJ/mol

IrS2 + PbS: no products of lower energy found


7 Lu2Te3 + 14 Tm -> Lu11Te4 + 3 LuTe + 14 TmTe
Formation energies (eV): Lu2Te3 -7.888; Tm 0.000; Lu11Te4 -11.334; LuTe -2.681; TmTe -3.179.
ΔE = 1×(-11.334) + 3×(-2.681) + 14×(-3.179) − 7×(-7.888) − 14×(0.000) ≈ -8.67 ± 1.5 eV

5 LuF3 + 6 K -> 2 Lu + 3 K2LuF5
Formation energies (eV): LuF3 -17.445; K 0.000; Lu 0.000; K2LuF5 -29.962.
ΔE = 2×(0.000) + 3×(-29.962) − 5×(-17.445) − 6×(0.000) ≈ -2.66 ± 0.5 eV

Cr2Te3 + Mo: no products of lower energy found

PbCl2 + AsCl5: no products of lower energy found

IrO2 + BeO: no products of lower energy found

CCl3 + PCl5: no products of lower energy found

SrS + Li: no products of lower energy found

YbBr3 + TlBr: no products of lower energy found


Reaction energies between solids at 0 K

2 Lu2Te3 + 3 HfSe2 = 2 Lu2Se3 + 3 HfTe2
Formation energies (kJ/mol): Lu2Te3 -761.1; HfSe2 -444.5; Lu2Se3 -1022.5; HfTe2 -286.6.
ΔE = 2×(-1022.5) + 3×(-286.6) − 2×(-761.1) − 3×(-444.5) ≈ -49 ± 60 kJ/mol

3 BeF2 + 2 GaCl3 = 3 BeCl2 + 2 GaF3
Formation energies (kJ/mol): BeF2 -1035.1; GaCl3 -522.1; BeCl2 -500.8; GaF3 -1135.1.
ΔE = 3×(-500.8) + 2×(-1135.1) − 3×(-1035.1) − 2×(-522.1) ≈ 377 ± 12 kJ/mol

2 AgBr + CdI2 = 2 AgI + CdBr2
Formation energies (kJ/mol): AgBr -93.93; CdI2 -205.53; AgI -62.28; CdBr2 -305.25.
ΔE = 2×(-62.28) + 1×(-305.25) − 2×(-93.93) − 1×(-205.53) ≈ -36 ± 5 kJ/mol

2 CdSe + HfI4 = 2 CdI2 + HfSe2
Formation energies (kJ/mol): CdSe -145.3; HfI4 -496.3; CdI2 -205.5; HfSe2 -444.5.
ΔE = 2×(-205.5) + 1×(-444.5) − 2×(-145.3) − 1×(-496.3) ≈ -69 ± 30 kJ/mol

3 CaSe + Zn3N2 = Ca3N2 + 3 ZnSe
Formation energies (kJ/mol): CaSe -446.6; Zn3N2 -23.1; Ca3N2 -406.8; ZnSe -178.1.
ΔE = 1×(-406.8) + 3×(-178.1) − 3×(-446.6) − 1×(-23.1) ≈ 422 ± 40 kJ/mol

2 CdI2 + ZrBr4 = 2 CdBr2 + ZrI4
Formation energies (kJ/mol): CdI2 -205.5; ZrBr4 -696.9; CdBr2 -305.3; ZrI4 -498.3.
ΔE = 2×(-305.3) + 1×(-498.3) − 2×(-205.5) − 1×(-696.9) ≈ -1 ± 8 kJ/mol

6 RbCl + La2Se3 = 3 Rb2Se + 2 LaCl3
Formation energies (kJ/mol): RbCl -436.0; La2Se3 -1111.0; Rb2Se -361.6; LaCl3 -1075.6.
ΔE = 3×(-361.6) + 2×(-1075.6) − 6×(-436.0) − 1×(-1111.0) ≈ 491 ± 50 kJ/mol

Cs2O + CdTe = Cs2Te + CdO
Formation energies (kJ/mol): Cs2O -339; CdTe -103; Cs2Te -355; CdO -257.
ΔE = 1×(-355) + 1×(-257) − 1×(-339) − 1×(-103) = -170 ± 14 kJ/mol

3 CdCl2 + Sc2S3 = 3 CdS + 2 ScCl3
Formation energies (kJ/mol): CdCl2 -394.3; Sc2S3 -1068.4; CdS -154.5; ScCl3 -951.0.
ΔE = 3×(-154.5) + 2×(-951.0) − 3×(-394.3) − 1×(-1068.4) ≈ -114 ± 30 kJ/mol

Ag2Te + BaSe = Ag2Se + BaTe
Formation energies (kJ/mol): Ag2Te -33; BaSe -462; Ag2Se -41; BaTe -406.
ΔE = 1×(-41) + 1×(-406) − 1×(-33) − 1×(-462) = 48 ± 14 kJ/mol


Polymorphs of Lu2TeO6

A) C2/c, 108.6 Å³ per formula unit, energy above the lowest 68 meV/atom; a = 15.838 Å, b = 10.898 Å, c = 5.264 Å, β = 107.0 °
   Lu: 8 O at 2.13–2.80 Å
   Te: 5 O at 1.85–1.97 Å
   O: 2 to 4 Lu at 2.13–2.80 Å, 0 to 1 Te at 1.85–1.97 Å

B) P4_2/mnm, 116.1 Å³ per formula unit, energy above the lowest 54 meV/atom; a = 4.865 Å, c = 9.808 Å
   Lu: 6 O at 2.18–2.23 Å
   Te: 6 O at 1.92 Å
   O: 1 Te at 1.92 Å, 2 Lu at 2.18–2.23 Å

C) P321, 116.4 Å³ per formula unit, energy above the lowest 3 meV/atom; a = 8.936 Å, c = 5.052 Å
   Lu: 6 O at 2.15–2.30 Å
   Te: 6 O at 1.91 Å
   O: 1 Te at 1.91 Å, 2 Lu at 2.15–2.30 Å

D) P2_12_12_1, 112.2 Å³ per formula unit, energy above the lowest 0 meV/atom; a = 5.160 Å, b = 8.912 Å, c = 9.763 Å
   Lu: 7 to 8 O at 2.18–3.09 Å
   Te: 6 O at 1.88–1.94 Å
   O: 1 Te at 1.88–1.94 Å, 2 to 3 Lu at 2.18–3.09 Å


Polymorphs of LuTe3 (±3 kJ/mol)

A) Cmcm, 113.3 Å³ per formula unit, energy above the lowest 0.0 kJ/mol; a = 4.257 Å, b = 24.993 Å, c = 4.259 Å
   Lu (0.500, 0.830, 0.750): 9 Te at 3.09–3.25 Å, 4 Lu at 4.26 Å
   Te (0.000, 0.572, 0.750): 4 Te at 3.01 Å, 2 Lu at 3.25 Å
   Te (0.000, 0.928, 0.750): 4 Te at 3.01 Å, 2 Lu at 3.24 Å
   Te (0.500, 0.706, 0.750): 5 Lu at 3.09–3.14 Å
B) P2_1/m, 113.3 Å³ per formula unit, energy above the lowest 0.0 kJ/mol; a = 4.254 Å, b = 4.261 Å, c = 12.674 Å, β = 99.6 °
   Lu (0.671, 0.250, 0.840): 9 Te at 3.09–3.25 Å, 4 Lu at 4.25 Å
   Te (0.074, 0.250, 0.645): 4 Te at 3.01 Å, 2 Lu at 3.24 Å
   Te (0.426, 0.250, 0.356): 4 Te at 3.01 Å, 2 Lu at 3.25 Å
   Te (0.793, 0.250, 0.088): 5 Lu at 3.09–3.14 Å